# Crystal structures (calculated, ±1.2 kcal/mol per atom)

TiAu2Al
Space group P4/mmm (No. 123), 4 atoms in the conventional cell
Cell: a = 3.056 Å, c = 6.912 Å
Ti ×1 at 0.5000 0.5000 0.5000; neighbours 8 Au at 2.84 Å, 4 Ti at 3.06 Å, 2 Al at 3.46 Å
Al ×1 at 0.5000 0.5000 0.0000; neighbours 8 Au at 2.69 Å, 2 Ti at 3.46 Å
Au ×2 at 0.0000 0.0000 0.7672; neighbours 4 Al at 2.69 Å, 4 Ti at 2.84 Å, 5 Au at 3.06–3.22 Å
Volume 64.5 Å³ per formula unit, formation energy -36 kcal/mol

ZnTe
Space group Cmcm (No. 63), 8 atoms in the conventional cell
Cell: a = 5.530 Å, b = 6.482 Å, c = 5.351 Å
Zn ×4 at 0.0000 0.8653 0.2500; neighbours 5 Te at 2.69–2.84 Å
Te ×4 at 0.0000 0.2800 0.2500; neighbours 5 Zn at 2.69–2.84 Å
Volume 48.0 Å³ per formula unit, formation energy -16 kcal/mol

VO2
Space group P2_1/c (No. 14), 12 atoms in the conventional cell
Cell: a = 2.889 Å, b = 9.692 Å, c = 5.774 Å, β = 117.09 °
V ×4 at 0.5429 0.4880 0.7557; neighbours 6 O at 1.75–2.07 Å, 2 V at 2.86 Å
O ×4 at 0.1887 0.6013 0.4189; neighbours 3 V at 1.75–2.07 Å
O ×4 at 0.1683 0.9045 0.4100; neighbours 3 V at 1.90–1.98 Å
Volume 36.0 Å³ per formula unit, formation energy -158 kcal/mol

MoP2O7
Space group P2_1 (No. 4), 20 atoms in the conventional cell
Cell: a = 4.882 Å, b = 8.248 Å, c = 6.996 Å, β = 106.69 °
Mo ×2 at 0.2801 0.0519 0.7716; neighbours 6 O at 1.97–2.05 Å
P ×2 at 0.1148 0.3630 0.9973; neighbours 4 O at 1.50–1.59 Å
P ×2 at 0.7345 0.2887 0.6107; neighbours 4 O at 1.49–1.60 Å
O ×2 at 0.9236 0.1454 0.5903; neighbours 1 P at 1.53 Å, 1 Mo at 1.99 Å
O ×2 at 0.4860 0.2328 0.6826; neighbours 1 P at 1.51 Å, 1 Mo at 2.00 Å
O ×2 at 0.6373 0.3914 0.4283; neighbours 1 P at 1.49 Å, 1 Mo at 2.05 Å
O ×2 at 0.6473 0.9873 0.9621; neighbours 1 P at 1.51 Å, 1 Mo at 1.98 Å
O ×2 at 0.7845 0.6910 0.0047; neighbours 1 P at 1.50 Å, 1 Mo at 2.04 Å
O ×2 at 0.9324 0.3782 0.1403; neighbours 1 P at 1.52 Å, 1 Mo at 1.97 Å
O ×2 at 0.9225 0.4063 0.7790; neighbours 2 P at 1.59 Å
Volume 134.9 Å³ per formula unit, formation energy -526 kcal/mol

MgIn2S4
Space group Pnma (No. 62), 28 atoms in the conventional cell
Cell: a = 12.171 Å, b = 3.678 Å, c = 12.565 Å
Mg ×4 at 0.6216 0.2500 0.0644; neighbours 5 S at 2.56–2.63 Å
In ×4 at 0.6104 0.7500 0.4126; neighbours 6 S at 2.56–2.74 Å
In ×4 at 0.6447 0.7500 0.7962; neighbours 6 S at 2.58–2.63 Å
S ×4 at 0.5208 0.2500 0.8853; neighbours 3 Mg at 2.56–2.60 Å, 2 In at 2.63 Å
S ×4 at 0.5321 0.7500 0.6173; neighbours 4 In at 2.56–2.74 Å
S ×4 at 0.7188 0.7500 0.2385; neighbours 3 In at 2.56–2.58 Å
S ×4 at 0.7525 0.2500 0.4780; neighbours 3 In at 2.60–2.65 Å, 2 Mg at 2.63 Å
Volume 140.6 Å³ per formula unit, formation energy -153 kcal/mol

K3Cd16
Space group P4/nnc (No. 126), 38 atoms in the conventional cell, origin choice 2
Cell: a = 9.098 Å, c = 11.426 Å
K ×2 at 0.7500 0.7500 0.7500; neighbours 16 Cd at 3.59–4.00 Å, 2 K at 3.81 Å
K ×4 at 0.7500 0.7500 0.4162; neighbours 16 Cd at 3.59–4.32 Å, 2 K at 3.80–3.81 Å
Cd ×16 at 0.4060 0.6108 0.9374; neighbours 8 Cd at 2.86–3.08 Å, 3 K at 3.59–4.00 Å
Cd ×16 at 0.9010 0.1059 0.8124; neighbours 8 Cd at 2.86–3.10 Å, 3 K at 3.59–4.32 Å
Volume 472.9 Å³ per formula unit, formation energy -35 kcal/mol

Li2NiTi3P6O24
Space group R3 (No. 146), 108 atoms in the conventional cell
Cell: a = 8.386 Å, c = 20.655 Å
Li ×3 at 0.0000 0.0000 0.0069; neighbours 6 O at 2.09–2.40 Å
Li ×3 at 0.3333 0.6667 0.1683; neighbours 6 O at 2.19–2.26 Å
Ti ×3 at 0.6667 0.3333 0.1941; neighbours 6 O at 1.89–1.95 Å
Ti ×3 at 0.3333 0.6667 0.3085; neighbours 6 O at 1.90–1.95 Å
Ti ×3 at 0.3333 0.6667 0.0259; neighbours 6 O at 1.87–1.97 Å
Ni ×3 at 0.0000 0.0000 0.1410; neighbours 6 O at 1.85–1.89 Å
P ×9 at 0.2816 0.9942 0.2477; neighbours 4 O at 1.52 Å
P ×9 at 0.9574 0.6310 0.0853; neighbours 4 O at 1.52–1.55 Å
O ×9 at 0.4727 0.3282 0.0241; neighbours 1 P at 1.53 Å, 1 Ti at 1.90 Å
O ×9 at 0.4623 0.1784 0.2512; neighbours 1 P at 1.53 Å, 1 Ti at 1.95 Å, 1 Li at 2.40 Å
O ×9 at 0.3281 0.8398 0.2466; neighbours 1 P at 1.53 Å, 1 Ti at 1.95 Å, 1 Li at 2.19 Å
O ×9 at 0.1647 0.9562 0.1865; neighbours 1 P at 1.53 Å, 1 Ni at 1.85 Å
O ×9 at 0.8627 0.5163 0.1446; neighbours 1 P at 1.52 Å, 1 Ti at 1.89 Å
O ×9 at 0.9472 0.8098 0.0811; neighbours 1 P at 1.55 Å, 1 Ni at 1.89 Å, 1 Li at 2.09 Å
O ×9 at 0.1556 0.6719 0.0867; neighbours 1 P at 1.52 Å, 1 Ti at 1.97 Å, 1 Li at 2.26 Å
O ×9 at 0.0148 0.1923 0.3092; neighbours 1 P at 1.52 Å, 1 Ti at 1.87 Å
Volume 419.3 Å³ per formula unit, formation energy -2127 kcal/mol
Same arrangement of atoms: CoMn2Ti3P6O24, Co2CrTi3P6O24, CoFe2Ti3P6O24, Co2NiTi3P6O24

Sm12SnGe4S28
Space group P1 (No. 1), 45 atoms in the conventional cell
Cell: a = 9.981 Å, b = 11.443 Å, c = 11.496 Å, α = 119.79 °, β = 115.71 °, γ = 90.00 °
Sm ×1 at 0.7753 0.4784 0.6542; neighbours 8 S at 2.72–3.04 Å
Sm ×1 at 0.7693 0.9859 0.6312; neighbours 8 S at 2.80–3.20 Å
Sm ×1 at 0.8651 0.2836 0.2307; neighbours 8 S at 2.81–3.18 Å
Sm ×1 at 0.8763 0.7654 0.2231; neighbours 8 S at 2.74–3.08 Å
Sm ×1 at 0.3680 0.2367 0.1357; neighbours 8 S at 2.82–3.20 Å
Sm ×1 at 0.3441 0.7141 0.1217; neighbours 8 S at 2.74–3.04 Å
Sm ×1 at 0.2232 0.5945 0.3479; neighbours 8 S at 2.73–3.37 Å
Sm ×1 at 0.2365 0.0840 0.3689; neighbours 8 S at 2.78–2.99 Å
Sm ×1 at 0.1270 0.7801 0.7601; neighbours 8 S at 2.78–2.97 Å
Sm ×1 at 0.1267 0.3086 0.7793; neighbours 8 S at 2.75–3.33 Å
Sm ×1 at 0.6330 0.8348 0.8670; neighbours 8 S at 2.76–3.01 Å
Sm ×1 at 0.6522 0.3576 0.8772; neighbours 8 S at 2.73–3.35 Å
Sn ×1 at 0.0010 0.0196 0.9999; neighbours 6 S at 2.53–2.56 Å
Ge ×1 at 0.6660 0.6211 0.3339; neighbours 4 S at 2.18–2.22 Å
Ge ×1 at 0.6671 0.1182 0.3322; neighbours 4 S at 2.17–2.23 Å
Ge ×1 at 0.3347 0.5305 0.6621; neighbours 4 S at 2.16–2.23 Å
Ge ×1 at 0.3331 0.0371 0.6731; neighbours 4 S at 2.17–2.22 Å
S ×1 at 0.6725 0.4372 0.3464; neighbours 1 Ge at 2.18 Å, 3 Sm at 2.91–3.00 Å
S ×1 at 0.6611 0.9227 0.3198; neighbours 1 Ge at 2.17 Å, 3 Sm at 2.93–3.04 Å
S ×1 at 0.3341 0.3442 0.6676; neighbours 1 Ge at 2.16 Å, 3 Sm at 2.92–2.99 Å
S ×1 at 0.3325 0.8442 0.6670; neighbours 1 Ge at 2.17 Å, 3 Sm at 2.92–2.99 Å
S ×1 at 0.8983 0.2696 0.4787; neighbours 1 Ge at 2.21 Å, 3 Sm at 2.81–3.00 Å
S ×1 at 0.8991 0.7724 0.4822; neighbours 1 Ge at 2.22 Å, 3 Sm at 2.85–2.97 Å
S ×1 at 0.5823 0.0815 0.0997; neighbours 1 Ge at 2.23 Å, 3 Sm at 2.82–3.01 Å
S ×1 at 0.5817 0.5819 0.1022; neighbours 1 Ge at 2.21 Å, 3 Sm at 2.84–2.96 Å
S ×1 at 0.5170 0.2360 0.4151; neighbours 1 Ge at 2.22 Å, 3 Sm at 2.86–2.99 Å
S ×1 at 0.5204 0.7432 0.4197; neighbours 1 Ge at 2.22 Å, 3 Sm at 2.80–2.98 Å
S ×1 at 0.1047 0.5326 0.5081; neighbours 1 Ge at 2.22 Å, 3 Sm at 2.78–2.91 Å
S ×1 at 0.0998 0.0429 0.5285; neighbours 1 Ge at 2.22 Å, 3 Sm at 2.87–3.08 Å
S ×1 at 0.4120 0.7238 0.8951; neighbours 1 Ge at 2.23 Å, 3 Sm at 2.76–3.01 Å
S ×1 at 0.4212 0.2328 0.9034; neighbours 1 Ge at 2.21 Å, 3 Sm at 2.91–3.00 Å
S ×1 at 0.4766 0.5651 0.5719; neighbours 1 Ge at 2.22 Å, 3 Sm at 2.89–3.04 Å
S ×1 at 0.4889 0.0771 0.5977; neighbours 1 Ge at 2.22 Å, 3 Sm at 2.78–2.92 Å
S ×1 at 0.7360 0.6075 0.9055; neighbours 4 Sm at 2.72–2.96 Å
S ×1 at 0.7554 0.0913 0.9069; neighbours 1 Sn at 2.53 Å, 4 Sm at 2.85–3.35 Å
S ×1 at 0.1538 0.2593 0.2456; neighbours 1 Sn at 2.53 Å, 4 Sm at 2.83–3.37 Å
S ×1 at 0.1695 0.7888 0.2655; neighbours 4 Sm at 2.74–2.93 Å
S ×1 at 0.0911 0.5686 0.8297; neighbours 4 Sm at 2.74–2.97 Å
S ×1 at 0.0941 0.0615 0.8464; neighbours 1 Sn at 2.54 Å, 4 Sm at 2.84–3.33 Å
S ×1 at 0.2600 0.4492 0.0959; neighbours 4 Sm at 2.73–2.98 Å
S ×1 at 0.2496 0.9477 0.0871; neighbours 1 Sn at 2.55 Å, 4 Sm at 2.86–3.20 Å
S ×1 at 0.8381 0.7800 0.7497; neighbours 1 Sn at 2.56 Å, 4 Sm at 2.82–3.20 Å
S ×1 at 0.8346 0.2711 0.7400; neighbours 4 Sm at 2.75–2.96 Å
S ×1 at 0.9057 0.4841 0.1654; neighbours 4 Sm at 2.73–2.99 Å
S ×1 at 0.9114 0.9852 0.1613; neighbours 1 Sn at 2.56 Å, 4 Sm at 2.85–3.18 Å
Volume 987.0 Å³ per formula unit, formation energy -1840 kcal/mol